Crystal structures (calculated, ±0.05 eV per atom)

### LiVRh2
Space group Fm-3m (No. 225), 16 atoms in the conventional cell
Cell: a = 5.861 Å
Li ×4; neighbours 8 Rh at 2.54 Å, 6 V at 2.93 Å
V ×4; neighbours 8 Rh at 2.54 Å, 6 Li at 2.93 Å
Rh ×8; neighbours 4 V at 2.54 Å, 4 Li at 2.54 Å, 6 Rh at 2.93 Å
Volume 50.3 Å³ per formula unit, formation energy -1.54 eV per formula unit
Same arrangement of atoms: NbRu2Ge, HfTc2Sn, CrRh2Ga, Zr2ReCu

---

### LiRhZn2
Space group Fm-3m (No. 225), 16 atoms in the conventional cell
Cell: a = 5.978 Å
Li ×4; neighbours 8 Zn at 2.59 Å, 6 Rh at 2.99 Å
Zn ×8; neighbours 4 Li at 2.59 Å, 4 Rh at 2.59 Å, 6 Zn at 2.99 Å
Rh ×4; neighbours 8 Zn at 2.59 Å, 6 Li at 2.99 Å
Volume 53.4 Å³ per formula unit, formation energy -1.55 eV per formula unit
Same arrangement of atoms: TcPdAl2, TaVMo2, V2MoRe, Zr2TcOs

* * *

Crystal structure (±0.05 eV/atom)

LiSc2Ru
Space group Fm-3m (No. 225), 16 atoms in the conventional cell
Cell: a = 6.511 Å
Li ×4; neighbours 8 Sc at 2.82 Å, 6 Ru at 3.26 Å
Sc ×8; neighbours 4 Ru at 2.82 Å, 4 Li at 2.82 Å, 6 Sc at 3.26 Å
Ru ×4; neighbours 8 Sc at 2.82 Å, 6 Li at 3.26 Å
Volume 69.0 Å³ per formula unit, formation energy -0.304 eV/atom
Same arrangement of atoms: TiMn2Ge, MgAg2In, Mg2IrRh, VMn2Ge